## Relaxed crystal structures (calculated, machine-learned potential, ±0.07 eV per atom)

### SrMg
Space group Amm2 (No. 38), 12 atoms in the conventional cell
Cell: a = 5.328 Å, b = 10.781 Å, c = 8.184 Å
Sr ×2; neighbours 6 Mg at 3.64–3.91 Å, 8 Sr at 4.30–4.47 Å
Sr ×4; neighbours 6 Mg at 3.47–3.65 Å, 7 Sr at 4.25–4.47 Å
Mg ×4; neighbours 3 Mg at 3.12–3.15 Å, 6 Sr at 3.55–3.91 Å
Mg ×2; neighbours 4 Mg at 3.15 Å, 6 Sr at 3.47–3.75 Å
Volume 78.3 Å³ per formula unit, formation energy 0.01 eV per formula unit

### U6Fe5Al8Si5
Space group Immm (No. 71), 48 atoms in the conventional cell
Cell: a = 4.094 Å, b = 11.633 Å, c = 17.676 Å
U ×4; neighbours 4 Si at 2.90 Å, 4 Al at 2.93–3.09 Å, 8 Fe at 3.35–4.11 Å, 4 U at 3.68–4.09 Å
U ×8; neighbours 3 Fe at 2.74–2.96 Å, 6 Al at 2.84–3.08 Å, 3 Si at 2.87–3.09 Å, 5 U at 3.68–4.39 Å
Al ×4; neighbours 4 Al at 2.79–2.87 Å, 4 U at 2.98 Å
Al ×4; neighbours 2 Fe at 2.53 Å, 4 Si at 2.60 Å, 1 Al at 2.97 Å, 4 U at 3.08 Å
Al ×4; neighbours 2 Fe at 2.53 Å, 2 Al at 2.79 Å, 4 U at 2.84–2.93 Å
Al ×4; neighbours 4 Si at 2.70–2.80 Å, 2 Al at 2.87 Å, 4 U at 3.01 Å
Fe ×8; neighbours 1 Si at 2.40 Å, 1 Al at 2.53 Å, 2 Fe at 2.53 Å, 6 U at 2.74–4.11 Å
Fe ×2; neighbours 4 Si at 2.35 Å, 4 Al at 2.53 Å, 4 U at 3.39 Å
Si ×8; neighbours 2 Fe at 2.35–2.40 Å, 3 Al at 2.60–2.70 Å, 4 U at 2.87–2.90 Å
Si ×2; neighbours 4 Al at 2.80 Å, 4 U at 3.09 Å
Volume 420.9 Å³ per formula unit, formation energy -3.35 eV per formula unit

### LaH3CSO7
Space group P4_1 (No. 76), 52 atoms in the conventional cell
Cell: a = 6.974 Å, c = 11.740 Å
La ×4; neighbours 9 O at 2.41–2.79 Å
H ×4; neighbours 1 C at 1.09 Å
H ×4; neighbours 1 O at 0.97 Å
H ×4; neighbours 1 O at 0.97 Å
C ×4; neighbours 1 H at 1.09 Å, 2 O at 1.25 Å
S ×4; neighbours 4 O at 1.46–1.48 Å
O ×4; neighbours 1 S at 1.47 Å, 1 La at 2.49 Å
O ×4; neighbours 1 S at 1.48 Å, 1 La at 2.53 Å
O ×4; neighbours 1 S at 1.46 Å, 1 La at 2.41 Å
O ×4; neighbours 1 S at 1.47 Å, 1 La at 2.56 Å
O ×4; neighbours 1 C at 1.25 Å, 2 La at 2.59–2.79 Å
O ×4; neighbours 1 C at 1.27 Å, 2 La at 2.57–2.68 Å
O ×4; neighbours 2 H at 0.97 Å, 1 La at 2.52 Å
Volume 142.8 Å³ per formula unit, formation energy -24.43 eV per formula unit
Same arrangement of atoms: CeH3CSO7, PrH3CSO7

### YbAcZn2
Space group Fm-3m (No. 225), 16 atoms in the conventional cell
Cell: a = 7.542 Å
Ac ×4; neighbours 8 Zn at 3.27 Å, 6 Yb at 3.77 Å, 12 Ac at 5.33 Å
Yb ×4; neighbours 8 Zn at 3.27 Å, 6 Ac at 3.77 Å
Zn ×8; neighbours 4 Ac at 3.27 Å, 4 Yb at 3.27 Å
Volume 107.2 Å³ per formula unit, formation energy -1.02 eV per formula unit
Same arrangement of atoms: CaPmPt2

### TiSn2V3P6O24
Space group P1 (No. 1), 36 atoms in the conventional cell
Cell: a = 8.309 Å, b = 8.333 Å, c = 9.031 Å, α = 62.60 °, β = 62.80 °, γ = 60.14 °
Ti ×1; neighbours 6 O at 1.87–1.97 Å
V ×1; neighbours 6 O at 1.90–2.07 Å
V ×1; neighbours 6 O at 1.90–2.13 Å
V ×1; neighbours 6 O at 1.81–1.96 Å
Sn ×1; neighbours 3 O at 2.22 Å
Sn ×1; neighbours 5 O at 2.23–2.92 Å
P ×1; neighbours 4 O at 1.51–1.55 Å
P ×1; neighbours 4 O at 1.50–1.56 Å
P ×1; neighbours 4 O at 1.51–1.56 Å
P ×1; neighbours 4 O at 1.51–1.56 Å
P ×1; neighbours 4 O at 1.51–1.54 Å
P ×1; neighbours 4 O at 1.52–1.54 Å
O ×1; neighbours 1 P at 1.50 Å, 1 V at 1.95 Å
O ×1; neighbours 1 P at 1.51 Å, 1 V at 1.96 Å
O ×1; neighbours 1 P at 1.52 Å, 1 V at 1.90 Å
O ×1; neighbours 1 P at 1.55 Å, 1 V at 2.13 Å, 1 Sn at 2.22 Å
O ×1; neighbours 1 P at 1.51 Å, 1 Ti at 1.97 Å
O ×1; neighbours 1 P at 1.54 Å, 1 V at 2.04 Å, 1 Sn at 2.27 Å
O ×1; neighbours 1 P at 1.56 Å, 1 V at 2.07 Å, 1 Sn at 2.22 Å
O ×1; neighbours 1 P at 1.54 Å, 1 V at 2.07 Å, 1 Sn at 2.23 Å
O ×1; neighbours 1 P at 1.52 Å, 1 V at 1.97 Å
O ×1; neighbours 1 P at 1.55 Å, 1 V at 2.07 Å, 1 Sn at 2.26 Å
O ×1; neighbours 1 P at 1.53 Å, 1 Ti at 1.88 Å
O ×1; neighbours 1 P at 1.54 Å, 1 V at 1.90 Å
O ×1; neighbours 1 P at 1.51 Å, 1 Ti at 1.96 Å
O ×1; neighbours 1 P at 1.56 Å, 1 V at 2.10 Å, 1 Sn at 2.22 Å
O ×1; neighbours 1 P at 1.56 Å, 1 V at 1.81 Å
O ×1; neighbours 1 P at 1.51 Å, 1 Ti at 1.97 Å
O ×1; neighbours 1 P at 1.52 Å, 1 V at 1.92 Å, 1 Sn at 2.91 Å
O ×1; neighbours 1 P at 1.53 Å, 1 Ti at 1.88 Å
O ×1; neighbours 1 P at 1.52 Å, 1 V at 1.93 Å, 1 Sn at 2.92 Å
O ×1; neighbours 1 P at 1.53 Å, 1 V at 1.92 Å
O ×1; neighbours 1 P at 1.54 Å, 1 Ti at 1.87 Å
O ×1; neighbours 1 P at 1.53 Å, 1 V at 1.90 Å
O ×1; neighbours 1 P at 1.51 Å, 1 V at 1.95 Å
O ×1; neighbours 1 P at 1.51 Å, 1 V at 1.92 Å
Volume 459.8 Å³ per formula unit, formation energy -90.08 eV per formula unit

### LiMn2OF3
Space group Pnma (No. 62), 28 atoms in the conventional cell
Cell: a = 10.806 Å, b = 6.143 Å, c = 4.956 Å
Li ×4; neighbours 3 F at 1.80–1.88 Å, 1 O at 1.89 Å
Mn ×4; neighbours 2 O at 2.04 Å, 4 F at 2.19–2.27 Å
Mn ×4; neighbours 1 O at 1.99 Å, 5 F at 2.16–2.24 Å
O ×4; neighbours 1 Li at 1.89 Å, 3 Mn at 1.99–2.04 Å
F ×4; neighbours 1 Li at 1.80 Å, 3 Mn at 2.19–2.24 Å
F ×8; neighbours 1 Li at 1.88 Å, 3 Mn at 2.16–2.27 Å
Volume 82.2 Å³ per formula unit, formation energy -18.90 eV per formula unit

### Dy5Co2Bi
Space group I4/mcm (No. 140), 32 atoms in the conventional cell
Cell: a = 7.569 Å, c = 13.472 Å
Dy ×4; neighbours 4 Co at 2.95 Å, 8 Dy at 3.36 Å, 2 Bi at 3.37 Å
Dy ×16; neighbours 3 Co at 2.84 Å, 2 Bi at 3.27 Å, 11 Dy at 3.36–4.04 Å
Co ×8; neighbours 8 Dy at 2.84–2.95 Å, 1 Co at 2.89 Å
Bi ×4; neighbours 10 Dy at 3.27–3.37 Å
Volume 193.0 Å³ per formula unit, formation energy -3.45 eV per formula unit
Same arrangement of atoms: Tb5Au2Bi, Lu5Pd2Sb, Tb5Au2Sb, Er5Pd2Bi

### TbSmO3
Space group Pnma (No. 62), 20 atoms in the conventional cell
Cell: a = 5.998 Å, b = 8.461 Å, c = 5.750 Å
Tb ×4; neighbours 6 O at 2.23–2.33 Å
Sm ×4; neighbours 8 O at 2.28–3.14 Å
O ×4; neighbours 2 Sm at 2.28–2.40 Å, 2 Tb at 2.33 Å
O ×8; neighbours 2 Tb at 2.23 Å, 3 Sm at 2.28–3.14 Å
Volume 72.9 Å³ per formula unit, formation energy -18.67 eV per formula unit

* * *

## Relaxed crystal structure (±0.7 kcal/mol per atom)

### EuMo6Se8
Space group R-3 (No. 148), 45 atoms in the conventional cell
Cell: a = 9.453 Å, c = 12.033 Å
Eu ×3 at 0.6667 0.3333 0.3333; neighbours 8 Se at 2.93–3.16 Å
Mo ×18 at 0.3181 0.4965 0.2596; neighbours 5 Se at 2.50–2.73 Å, 4 Mo at 2.67–2.72 Å
Se ×6 at 0.3333 0.6667 0.4233; neighbours 3 Mo at 2.50 Å, 1 Eu at 2.93 Å
Se ×18 at 0.3696 0.0006 0.2488; neighbours 4 Mo at 2.56–2.73 Å, 1 Eu at 3.16 Å
Volume 310.4 Å³ per formula unit, formation energy -288 kcal/mol